Crystal structures of CoNi2S4 (computed, machine-learned potential, ±1.1 kcal/mol)

A) Fdd2, 99.7 Å³ per formula unit, relative energy 12.9 kcal/mol
   Co: 6 S at 2.20–2.42 Å
   Ni: 6 S at 2.23–2.47 Å
   S: 1 Co at 2.20 Å, 3 Ni at 2.23–2.26 Å
   S: 2 Co at 2.29–2.42 Å, 3 Ni at 2.33–2.47 Å
B) Fd-3m, 103.6 Å³ per formula unit, relative energy 8.3 kcal/mol
   Co: 4 S at 2.15 Å
   Ni: 6 S at 2.28 Å
   S: 1 Co at 2.15 Å, 3 Ni at 2.28 Å
C) Imma, 103.1 Å³ per formula unit, relative energy 0.0 kcal/mol
   Co: 6 S at 2.25 Å
   Ni: 4 S at 2.18 Å
   Ni: 6 S at 2.27 Å
   S: 3 Ni at 2.18–2.27 Å, 1 Co at 2.25 Å
   S: 2 Ni at 2.19–2.28 Å, 2 Co at 2.25 Å
D) P2/m, 102.1 Å³ per formula unit, relative energy 13.8 kcal/mol
   Co: 6 S at 2.25–2.30 Å
   Ni: 6 S at 2.26–2.38 Å
   Ni: 6 S at 2.33–2.38 Å
   S: 2 Co at 2.30 Å, 3 Ni at 2.38 Å
   S: 1 Co at 2.25 Å, 3 Ni at 2.26–2.33 Å

Crystal structures of MgCo4Ni2S8 (±2 kcal/mol)

A) I-4m2, 246.6 Å³ per formula unit, energy above the lowest 43.3 kcal/mol; a = 6.538 Å, c = 11.539 Å
   Mg (0.500, 0.500, 0.000): 4 S at 2.38 Å
   Co (0.736, 0.000, 0.311): 5 S at 2.19–2.28 Å
   Ni (0.000, 0.500, 0.250): 4 S at 2.11 Å
   Ni (0.000, 0.000, 0.000): 4 S at 2.27 Å
   S (0.713, 0.500, 0.167): 1 Ni at 2.11 Å, 2 Co at 2.23 Å, 1 Mg at 2.38 Å
   S (0.000, 0.273, 0.879): 3 Co at 2.19–2.28 Å, 1 Ni at 2.27 Å
B) R-3m, 215.9 Å³ per formula unit, energy above the lowest 0.0 kcal/mol; a = 6.594 Å, c = 17.196 Å
   Mg (0.000, 0.000, 0.000): 6 S at 2.50 Å
   Co (0.667, 0.333, 0.833): 6 S at 2.27 Å
   Co (0.500, 0.000, 0.000): 6 S at 2.24–2.32 Å
   Ni (0.000, 0.000, 0.860): 4 S at 2.15–2.28 Å
   S (0.000, 0.000, 0.736): 1 Ni at 2.15 Å, 3 Co at 2.24 Å
   S (0.514, 0.028, 0.749): 3 Co at 2.27–2.32 Å, 1 Ni at 2.28 Å, 1 Mg at 2.50 Å

Relaxed crystal structures (±1.2 kcal/mol per atom)

### LiCo3NiO8
Space group C2/m (No. 12), 26 atoms in the conventional cell
Cell: a = 9.650 Å, b = 5.572 Å, c = 5.760 Å, β = 124.14 °
Li ×2 at 0.5000 0.0000 0.5000; neighbours 6 O at 2.13 Å
Co ×4 at 0.7500 0.2500 0.0000; neighbours 6 O at 1.86–1.87 Å
Co ×2 at 0.5000 0.0000 0.0000; neighbours 6 O at 1.86–1.87 Å
Ni ×2 at 0.5000 0.5000 0.0000; neighbours 6 O at 1.88 Å
O ×4 at 0.7318 0.0000 0.1943; neighbours 3 Co at 1.86 Å
O ×8 at 0.4843 0.2488 0.2027; neighbours 2 Co at 1.87 Å, 1 Ni at 1.88 Å, 1 Li at 2.14 Å
O ×4 at 0.2351 0.0000 0.2027; neighbours 2 Co at 1.87 Å, 1 Ni at 1.88 Å, 1 Li at 2.13 Å
Volume 128.2 Å³ per formula unit, formation energy -347 kcal/mol

### La5Mn5O18
Space group C2 (No. 5), 56 atoms in the conventional cell
Cell: a = 7.458 Å, b = 7.587 Å, c = 12.072 Å, β = 107.81 °
La ×4 at 0.6680 0.2555 0.8454; neighbours 12 O at 2.54–3.14 Å
La ×4 at 0.6712 0.7539 0.8341; neighbours 12 O at 2.43–2.90 Å
La ×2 at 0.5000 0.2386 0.5000; neighbours 12 O at 2.54–3.06 Å
Mn ×4 at 0.6747 0.9971 0.3424; neighbours 6 O at 1.79–2.02 Å
Mn ×4 at 0.8276 0.9986 0.6628; neighbours 6 O at 1.80–1.94 Å
Mn ×2 at 0.5000 0.9931 0.0000; neighbours 6 O at 1.76–1.94 Å
O ×4 at 0.9022 0.0128 0.3046; neighbours 2 Mn at 1.89–1.93 Å, 3 La at 2.43–3.06 Å
O ×4 at 0.7009 0.7490 0.3288; neighbours 2 Mn at 1.90 Å, 3 La at 2.54–2.87 Å
O ×4 at 0.5695 0.9767 0.6430; neighbours 2 Mn at 1.87–1.89 Å, 3 La at 2.58–3.14 Å
O ×4 at 0.7879 0.0021 0.4961; neighbours 2 Mn at 1.79–1.94 Å, 2 La at 2.54–2.81 Å
O ×4 at 0.8800 0.9991 0.8188; neighbours 1 Mn at 1.80 Å, 4 La at 2.47–2.87 Å
O ×2 at 0.5000 0.7618 0.0000; neighbours 1 Mn at 1.76 Å, 4 La at 2.61–2.68 Å
O ×4 at 0.2554 0.0192 0.9842; neighbours 1 Mn at 1.79 Å, 4 La at 2.48–2.90 Å
O ×4 at 0.4469 0.9948 0.8323; neighbours 2 Mn at 1.94–2.02 Å, 4 La at 2.47–2.85 Å
O ×2 at 0.5000 0.2464 0.0000; neighbours 1 Mn at 1.92 Å, 4 La at 2.55–2.65 Å
O ×4 at 0.6314 0.2463 0.3260; neighbours 2 Mn at 1.92–1.94 Å, 3 La at 2.54–2.77 Å
Volume 325.2 Å³ per formula unit, formation energy -1724 kcal/mol

### GdBi3
Space group I4/mmm (No. 139), 8 atoms in the conventional cell
Cell: a = 4.597 Å, c = 10.995 Å
Gd ×2 at 0.5000 0.5000 0.5000; neighbours 12 Bi at 3.25–3.58 Å, 4 Gd at 4.60 Å
Bi ×4 at 0.0000 0.5000 0.2500; neighbours 8 Bi at 3.25–3.58 Å, 4 Gd at 3.58 Å
Bi ×2 at 0.0000 0.0000 0.5000; neighbours 4 Gd at 3.25 Å, 8 Bi at 3.58 Å
Volume 116.2 Å³ per formula unit, formation energy -45 kcal/mol
Same arrangement of atoms: TbBi3

Relaxed crystal structures (±0.7 kcal/mol per atom)

### Li8CoNi9O20
Space group Pm (No. 6), 76 atoms in the conventional cell
Cell: a = 11.379 Å, b = 2.771 Å, c = 21.076 Å, β = 96.89 °
Li: neighbours 5 to 6 O at 1.89–2.39 Å
Co: neighbours 6 O at 1.86–1.94 Å
Ni: neighbours 6 O at 1.85–2.18 Å
O: neighbours 0 to 2 Co at 1.86–1.94 Å, 1 to 3 Li at 1.89–2.39 Å, 1 to 3 Ni at 1.85–2.18 Å
Volume 329.9 Å³ per formula unit, formation energy −1269 kcal/mol

### CsSnSe3
Space group P-1 (No. 2), 10 atoms in the conventional cell
Cell: a = 7.098 Å, b = 7.163 Å, c = 7.954 Å, α = 95.39 °, β = 115.40 °, γ = 109.00 °
Cs ×2 at 0.2317 0.1945 0.8638
Sn ×2 at 0.2228 0.5128 0.4266
Se ×2 at 0.6671 0.7886 0.5619
Se ×2 at 0.1851 0.6246 0.1181
Se ×2 at 0.2285 0.7018 0.7159
Volume 166.1 Å³ per formula unit, formation energy −94 kcal/mol

### AgMg2Nb2O8
Space group P-1 (No. 2), 26 atoms in the conventional cell
Cell: a = 5.141 Å, b = 6.039 Å, c = 10.103 Å, α = 104.12 °, β = 91.26 °, γ = 90.69 °
Mg ×2 at 0.2457 0.8717 0.4581
Mg ×2 at 0.2528 0.4124 0.5444
Nb ×2 at 0.2626 0.0255 0.7575
Nb ×2 at 0.2375 0.3022 0.2444
Ag ×2 at 0.2510 0.6595 0.9985
O ×2 at 0.9425 0.9927 0.8436
O ×2 at 0.5642 0.2131 0.1565
O ×2 at 0.4217 0.2662 0.8717
O ×2 at 0.0854 0.4590 0.1284
O ×2 at 0.5516 0.9041 0.6224
O ×2 at 0.9514 0.3027 0.3811
O ×2 at 0.6222 0.4438 0.6135
O ×2 at 0.8769 0.8477 0.3868
Volume 152.0 Å³ per formula unit, formation energy −745 kcal/mol

### Tl5BrCl4
Space group Cmmm (No. 65), 20 atoms in the conventional cell
Cell: a = 5.394 Å, b = 26.879 Å, c = 3.810 Å
Tl ×4 at 0.0000 0.2002 0.5000
Tl ×4 at 0.5000 0.1033 0.5000
Tl ×2 at 0.5000 0.5000 0.5000
Br ×2 at 0.5000 0.0000 0.0000
Cl ×4 at 0.5000 0.3985 0.0000
Cl ×4 at 0.0000 0.2987 0.0000
Volume 276.2 Å³ per formula unit, formation energy −232 kcal/mol

Crystal structures of CoNi (±1.3 kJ/mol)

A) P4/mmm, 21.5 Å³ per formula unit, energy above the lowest 0.0 kJ/mol; a = 2.449 Å, c = 3.580 Å
   Co (0.000, 0.000, 0.000): 4 Co at 2.45 Å, 8 Ni at 2.49 Å
   Ni (0.500, 0.500, 0.500): 4 Ni at 2.45 Å, 8 Co at 2.49 Å
B) R-3m, 21.5 Å³ per formula unit, energy above the lowest 1.6 kJ/mol; a = 2.467 Å, c = 12.208 Å
   Co (0.667, 0.333, 0.333): 6 Co at 2.47 Å, 6 Ni at 2.48 Å
   Ni (0.333, 0.667, 0.167): 6 Ni at 2.47 Å, 6 Co at 2.48 Å
C) Pm-3m, 21.8 Å³ per formula unit, energy above the lowest 22.9 kJ/mol; a = 2.794 Å
   Co (0.000, 0.000, 0.000): 8 Ni at 2.42 Å, 6 Co at 2.79 Å
   Ni (0.500, 0.500, 0.500): 8 Co at 2.42 Å, 6 Ni at 2.79 Å

Relaxed crystal structure (±0.03 eV/atom)

Li2CoNiO4
Space group P-1 (No. 2), 8 atoms in the conventional cell
Cell: a = 2.837 Å, b = 4.878 Å, c = 4.926 Å, α = 108.71 °, β = 90.58 °, γ = 91.70 °
Li ×1 at 0.0000 0.5000 0.5000; neighbours 6 O at 2.03–2.09 Å
Li ×1 at 0.5000 0.0000 0.5000; neighbours 6 O at 2.05–2.18 Å
Co ×1 at 0.5000 0.5000 0.0000; neighbours 6 O at 1.91 Å
Ni ×1 at 0.0000 0.0000 0.0000; neighbours 6 O at 1.87–2.07 Å
O ×2 at 0.0165 0.7361 0.2162; neighbours 1 Ni at 1.92 Å, 2 Co at 1.92 Å, 3 Li at 2.05–2.18 Å
O ×2 at 0.4676 0.2484 0.2282; neighbours 2 Ni at 1.87–2.07 Å, 1 Co at 1.91 Å, 3 Li at 2.03–2.09 Å
Volume 64.5 Å³ per formula unit, formation energy -1.658 eV/atom

Crystal structures of LiCo3NiO8 (±7 meV/atom)

A) R-3m, 128.2 Å³ per formula unit, relative energy 13 meV/atom
   Li: 6 O at 2.14 Å
   Co: 6 O at 1.86–1.87 Å
   Ni: 6 O at 1.88 Å
   O: 3 Co at 1.86 Å
   O: 2 Co at 1.87 Å, 1 Ni at 1.88 Å, 1 Li at 2.14 Å
B) C2/m, 128.2 Å³ per formula unit, relative energy 13 meV/atom
   Li: 6 O at 2.13 Å
   Co: 6 O at 1.86–1.87 Å
   Co: 6 O at 1.86–1.87 Å
   Ni: 6 O at 1.88 Å
   O: 3 Co at 1.86 Å
   O: 2 Co at 1.87 Å, 1 Ni at 1.88 Å, 1 Li at 2.14 Å
   O: 2 Co at 1.87 Å, 1 Ni at 1.88 Å, 1 Li at 2.13 Å
C) C2/m, 127.2 Å³ per formula unit, relative energy 0 meV/atom
   Li: 6 O at 2.10–2.16 Å
   Co: 6 O at 1.86 Å
   Co: 6 O at 1.89 Å
   Ni: 6 O at 1.86 Å
   O: 1 Ni at 1.86 Å, 2 Co at 1.87–1.89 Å, 1 Li at 2.10 Å
   O: 2 Co at 1.87 Å, 1 Ni at 1.87 Å
   O: 3 Co at 1.86–1.89 Å, 1 Li at 2.16 Å

Relaxed crystal structures (±1.2 kcal/mol per atom)

MgCoNi
Space group Amm2 (No. 38), 24 atoms in the conventional cell
Cell: a = 7.763 Å, b = 4.803 Å, c = 8.456 Å
Mg ×4 at 0.6883 0.5000 0.1668; neighbours 5 Ni at 2.78–2.81 Å, 7 Co at 2.80–2.87 Å, 4 Mg at 2.92–2.99 Å
Mg ×4 at 0.8152 0.0000 0.3324; neighbours 7 Ni at 2.79–2.82 Å, 5 Co at 2.81–2.90 Å, 4 Mg at 2.87–2.99 Å
Co ×4 at 0.7468 0.5000 0.4955; neighbours 2 Co at 2.37 Å, 4 Ni at 2.41–2.44 Å, 6 Mg at 2.82–2.90 Å
Co ×4 at 0.5000 0.2425 0.4200; neighbours 4 Co at 2.33–2.47 Å, 2 Ni at 2.38–2.48 Å, 6 Mg at 2.80–2.87 Å
Ni ×2 at 0.5000 0.0000 0.1745; neighbours 6 Co at 2.38–2.48 Å, 6 Mg at 2.79–2.81 Å
Ni ×4 at 0.0000 0.2537 0.0837; neighbours 4 Ni at 2.37–2.47 Å, 2 Co at 2.43 Å, 6 Mg at 2.78–2.82 Å
Ni ×2 at 0.0000 0.5000 0.3298; neighbours 4 Ni at 2.39–2.47 Å, 2 Co at 2.41 Å, 6 Mg at 2.78 Å
Volume 39.4 Å³ per formula unit, formation energy −6 kcal/mol

Ba2InBiO6
Space group Fm-3m (No. 225), 40 atoms in the conventional cell
Cell: a = 8.394 Å
Ba ×8 at 0.2500 0.2500 0.7500; neighbours 12 O at 2.97 Å
In ×4 at 0.0000 0.5000 0.5000; neighbours 6 O at 2.13 Å
Bi ×4 at 0.0000 0.5000 0.0000; neighbours 6 O at 2.07 Å
O ×24 at 0.0000 0.5000 0.7537; neighbours 1 Bi at 2.07 Å, 1 In at 2.13 Å, 4 Ba at 2.97 Å
Volume 147.8 Å³ per formula unit, formation energy −506 kcal/mol
Same arrangement of atoms: Cs2NaErF6, Ba2ScNbO6, Sr2CoFeO6, Cs2YInI6

CuBS2
Space group I-42d (No. 122), 16 atoms in the conventional cell
Cell: a = 5.012 Å, c = 8.946 Å
Cu ×4 at 0.5000 0.5000 0.5000; neighbours 4 S at 2.28 Å
B ×4 at 0.0000 0.5000 0.7500; neighbours 4 S at 1.94 Å
S ×8 at 0.2500 0.1933 0.3750; neighbours 2 B at 1.94 Å, 2 Cu at 2.28 Å
Volume 56.2 Å³ per formula unit, formation energy −48 kcal/mol
Same arrangement of atoms: LiCrN2, MgGeP2, LiMnN2, CdGeP2

Li2FeP2O7
Space group P1 (No. 1), 24 atoms in the conventional cell
Cell: a = 5.311 Å, b = 7.539 Å, c = 7.903 Å, α = 89.81 °, β = 89.80 °, γ = 70.73 °
Li ×1 at 0.9093 0.7299 0.3032; neighbours 4 O at 1.91–2.00 Å
Li ×1 at 0.5910 0.7674 0.8019; neighbours 4 O at 1.91–2.01 Å
Li ×1 at 0.2512 0.3254 0.2235; neighbours 3 O at 1.85–1.96 Å
Li ×1 at 0.2560 0.1705 0.7349; neighbours 3 O at 1.85–1.95 Å
Fe ×1 at 0.4978 0.5320 0.4924; neighbours 4 O at 1.98–2.04 Å
Fe ×1 at 0.9976 0.9656 0.9934; neighbours 4 O at 1.97–2.05 Å
P ×1 at 0.0504 0.8616 0.6321; neighbours 4 O at 1.51–1.59 Å
P ×1 at 0.4498 0.6413 0.1323; neighbours 4 O at 1.51–1.59 Å
P ×1 at 0.6672 0.3587 0.8665; neighbours 4 O at 1.49–1.61 Å
P ×1 at 0.8328 0.1412 0.3628; neighbours 4 O at 1.49–1.61 Å
O ×1 at 0.8342 0.0314 0.5382; neighbours 2 P at 1.59–1.61 Å
O ×1 at 0.6688 0.4733 0.0377; neighbours 2 P at 1.59 Å
O ×1 at 0.2956 0.9138 0.6669; neighbours 1 P at 1.51 Å, 2 Li at 1.92–1.95 Å
O ×1 at 0.2054 0.5872 0.1660; neighbours 1 P at 1.51 Å, 2 Li at 1.92–1.96 Å
O ×1 at 0.4486 0.2760 0.8739; neighbours 1 P at 1.49 Å, 1 Li at 1.85 Å
O ×1 at 0.0526 0.2225 0.3616; neighbours 1 P at 1.49 Å, 1 Li at 1.85 Å
O ×1 at 0.9053 0.8379 0.7935; neighbours 1 P at 1.53 Å, 1 Li at 1.91 Å, 1 Fe at 2.00 Å
O ×1 at 0.3932 0.8125 0.0177; neighbours 1 P at 1.52 Å, 1 Li at 1.97 Å, 1 Fe at 2.05 Å
O ×1 at 0.1060 0.6911 0.5176; neighbours 1 P at 1.52 Å, 1 Li at 1.96 Å, 1 Fe at 2.04 Å
O ×1 at 0.5925 0.6638 0.2940; neighbours 1 P at 1.53 Å, 1 Li at 1.91 Å, 1 Fe at 2.00 Å
O ×1 at 0.6407 0.5035 0.7253; neighbours 1 P at 1.53 Å, 1 Fe at 1.98 Å, 1 Li at 2.01 Å
O ×1 at 0.5561 0.2884 0.3679; neighbours 1 P at 1.52 Å, 1 Li at 1.93 Å, 1 Fe at 2.02 Å
O ×1 at 0.9439 0.2117 0.8706; neighbours 1 P at 1.52 Å, 1 Li at 1.91 Å, 1 Fe at 2.03 Å
O ×1 at 0.8539 0.9933 0.2260; neighbours 1 P at 1.53 Å, 1 Fe at 1.97 Å, 1 Li at 2.00 Å
Volume 149.4 Å³ per formula unit, formation energy −667 kcal/mol

LiErSn
Space group P6_3mc (No. 186), 24 atoms in the conventional cell
Cell: a = 9.204 Å, c = 7.217 Å
Li ×6 at 0.3335 0.1668 0.7127; neighbours 4 Sn at 2.66–3.20 Å, 6 Er at 3.07–3.38 Å
Li ×2 at 0.3333 0.6667 0.8217; neighbours 4 Sn at 2.68–3.02 Å, 6 Er at 3.14–3.36 Å
Er ×2 at 0.0000 0.0000 0.5011; neighbours 6 Li at 3.07–3.38 Å, 6 Sn at 3.14–3.29 Å, 8 Er at 3.61–4.61 Å
Er ×6 at 0.0231 0.5115 0.5061; neighbours 6 Li at 3.13–3.36 Å, 6 Sn at 3.13–3.30 Å, 6 Er at 3.63–4.61 Å
Sn ×2 at 0.6667 0.3333 0.7399; neighbours 4 Li at 2.66–3.02 Å, 6 Er at 3.13–3.30 Å
Sn ×6 at 0.6667 0.8333 0.7700; neighbours 4 Li at 2.68–3.20 Å, 6 Er at 3.14–3.29 Å
Volume 66.2 Å³ per formula unit, formation energy −52 kcal/mol
Same arrangement of atoms: LiTmSn, LiSmSn, LiLuSn, LiHoSn

K2AgI3
Space group Pnma (No. 62), 24 atoms in the conventional cell
Cell: a = 9.901 Å, b = 4.722 Å, c = 19.273 Å
K ×4 at 0.7524 0.7500 0.0391; neighbours 7 I at 3.44–3.71 Å
K ×4 at 0.4244 0.7500 0.7131; neighbours 7 I at 3.53–3.70 Å
Ag ×4 at 0.6283 0.2500 0.8642; neighbours 4 I at 2.82–2.84 Å
I ×4 at 0.9880 0.7500 0.5977; neighbours 2 Ag at 2.84 Å, 4 K at 3.54–3.71 Å
I ×4 at 0.1916 0.2500 0.7788; neighbours 1 Ag at 2.83 Å, 5 K at 3.53–3.55 Å
I ×4 at 0.3844 0.2500 0.5715; neighbours 1 Ag at 2.82 Å, 5 K at 3.44–3.65 Å
Volume 225.3 Å³ per formula unit, formation energy −172 kcal/mol

Crystal structures of MgCo2NiO6 (±1.5 kcal/mol)

A) Cm, 95.3 Å³ per formula unit, energy above the lowest 0.3 kcal/mol; a = 12.232 Å, b = 2.830 Å, c = 5.691 Å, β = 104.7 °
   Mg: 6 O at 2.02–2.10 Å
   Co: 6 O at 1.86–1.94 Å
   Ni: 6 O at 1.85–1.90 Å
   O: 0 to 2 Ni at 1.85–1.90 Å, 1 to 3 Co at 1.86–1.94 Å, 0 to 2 Mg at 2.02–2.10 Å

B) C2/m, 97.7 Å³ per formula unit, energy above the lowest 0.0 kcal/mol; a = 12.309 Å, b = 2.841 Å, c = 5.782 Å, β = 104.9 °
   Mg: 6 O at 2.06 Å
   Co: 6 O at 1.86–1.91 Å
   Ni: 6 O at 1.88–2.00 Å
   O: 1 to 3 Co at 1.86–1.91 Å, 0 to 2 Ni at 1.88–2.00 Å, 0 to 2 Mg at 2.06 Å

C) P-1, 97.7 Å³ per formula unit, energy above the lowest 0.0 kcal/mol; a = 2.841 Å, b = 5.783 Å, c = 6.314 Å, α = 104.5 °, β = 102.9 °, γ = 90.4 °
   Mg: 6 O at 2.06 Å
   Co: 6 O at 1.86–1.91 Å
   Ni: 6 O at 1.88–2.01 Å
   O: 1 to 3 Co at 1.86–1.91 Å, 0 to 2 Ni at 1.88–2.01 Å, 0 to 2 Mg at 2.06 Å